Crystal structures (calculated, machine-learned potential, ±0.03 eV/atom)

LiMn4B4O12
Space group P-1 (No. 2), 42 atoms in the conventional cell
Cell: a = 5.926 Å, b = 7.709 Å, c = 9.993 Å, α = 91.79 °, β = 94.36 °, γ = 95.49 °
Li ×2 at 0.3551 0.6921 0.7868; neighbours 4 O at 1.87–1.99 Å
Mn ×2 at 0.5184 0.8135 0.5139; neighbours 5 O at 1.84–2.17 Å
Mn ×2 at 0.8942 0.6640 0.6989; neighbours 5 O at 1.99–2.21 Å
Mn ×2 at 0.5646 0.8161 0.0539; neighbours 5 O at 1.91–2.10 Å
Mn ×2 at 0.9815 0.7036 0.2129; neighbours 5 O at 1.86–2.11 Å
B ×2 at 0.2456 0.4779 0.5682; neighbours 3 O at 1.35–1.38 Å
B ×2 at 0.7677 0.0066 0.3085; neighbours 3 O at 1.32–1.41 Å
B ×2 at 0.2509 0.5060 0.0358; neighbours 3 O at 1.36–1.40 Å
B ×2 at 0.6995 0.9830 0.7862; neighbours 3 O at 1.36–1.39 Å
O ×2 at 0.3252 0.9901 0.5668; neighbours 1 B at 1.40 Å, 2 Mn at 1.93–1.95 Å
O ×2 at 0.1997 0.8819 0.2782; neighbours 1 B at 1.36 Å, 1 Mn at 1.86 Å
O ×2 at 0.6319 0.8219 0.7255; neighbours 1 B at 1.38 Å, 1 Li at 1.99 Å, 2 Mn at 2.09–2.17 Å
O ×2 at 0.1730 0.4936 0.6948; neighbours 1 B at 1.37 Å, 1 Li at 1.95 Å, 2 Mn at 1.99–2.21 Å
O ×2 at 0.3614 0.9897 0.0835; neighbours 1 B at 1.39 Å, 2 Mn at 1.91–2.10 Å
O ×2 at 0.3077 0.6205 0.4988; neighbours 1 B at 1.35 Å, 1 Mn at 1.84 Å
O ×2 at 0.1434 0.8526 0.7469; neighbours 1 B at 1.32 Å, 1 Li at 1.87 Å, 1 Mn at 1.99 Å
O ×2 at 0.2306 0.3160 0.5035; neighbours 1 B at 1.38 Å, 2 Mn at 1.88–2.12 Å
O ×2 at 0.7358 0.8457 0.2341; neighbours 1 B at 1.41 Å, 2 Mn at 1.92–1.99 Å
O ×2 at 0.1805 0.5326 0.1627; neighbours 1 B at 1.38 Å, 2 Mn at 1.93–2.12 Å
O ×2 at 0.3502 0.6393 0.9686; neighbours 1 B at 1.36 Å, 1 Li at 1.88 Å, 1 Mn at 1.91 Å
O ×2 at 0.2073 0.3380 0.9752; neighbours 1 B at 1.40 Å, 2 Mn at 1.92–2.11 Å
Volume 226.4 Å³ per formula unit, formation energy -2.316 eV/atom

Li7Mn8B8O24
Space group P1 (No. 1), 47 atoms in the conventional cell
Cell: a = 5.190 Å, b = 8.932 Å, c = 11.261 Å, α = 67.59 °, β = 77.76 °, γ = 89.65 °
Li ×1 at 0.0255 0.0366 0.0879; neighbours 4 O at 1.90–2.00 Å
Li ×1 at 0.2839 0.2497 0.3304; neighbours 4 O at 1.85–2.04 Å
Li ×1 at 0.5295 0.5358 0.0938; neighbours 4 O at 1.90–2.13 Å
Li ×1 at 0.4776 0.5080 0.8291; neighbours 4 O at 1.87–2.04 Å
Li ×1 at 0.7719 0.7378 0.3452; neighbours 4 O at 1.86–2.10 Å
Li ×1 at 0.7980 0.7771 0.5897; neighbours 4 O at 1.95–2.04 Å
Li ×1 at 0.9755 0.0118 0.8341; neighbours 4 O at 1.84–1.95 Å
Mn ×1 at 0.0238 0.3571 0.1150; neighbours 5 O at 2.05–2.25 Å
Mn ×1 at 0.2532 0.5575 0.3785; neighbours 5 O at 2.00–2.26 Å
Mn ×1 at 0.2732 0.9644 0.6149; neighbours 5 O at 2.00–2.30 Å
Mn ×1 at 0.5240 0.8524 0.1232; neighbours 5 O at 2.05–2.22 Å
Mn ×1 at 0.4602 0.1474 0.8648; neighbours 5 O at 2.05–2.22 Å
Mn ×1 at 0.7499 0.0633 0.3686; neighbours 5 O at 2.05–2.20 Å
Mn ×1 at 0.7889 0.4155 0.6199; neighbours 5 O at 1.91–2.16 Å
Mn ×1 at 0.9719 0.6653 0.8673; neighbours 5 O at 2.07–2.18 Å
B ×1 at 0.0248 0.6853 0.1281; neighbours 3 O at 1.37–1.39 Å
B ×1 at 0.2407 0.8928 0.3778; neighbours 3 O at 1.37–1.39 Å
B ×1 at 0.2637 0.6135 0.6263; neighbours 3 O at 1.37–1.39 Å
B ×1 at 0.5247 0.1862 0.1223; neighbours 3 O at 1.36–1.39 Å
B ×1 at 0.4696 0.8135 0.8771; neighbours 3 O at 1.37–1.39 Å
B ×1 at 0.7482 0.3880 0.3743; neighbours 3 O at 1.34–1.42 Å
B ×1 at 0.7620 0.1074 0.6258; neighbours 3 O at 1.34–1.41 Å
B ×1 at 0.9692 0.3149 0.8675; neighbours 3 O at 1.36–1.42 Å
O ×1 at 0.2675 0.6513 0.1605; neighbours 1 B at 1.38 Å, 1 Li at 1.90 Å, 2 Mn at 2.10–2.26 Å
O ×1 at 0.1376 0.5134 0.5840; neighbours 1 B at 1.39 Å, 2 Mn at 1.91–2.14 Å
O ×1 at 0.1166 0.7282 0.6589; neighbours 1 B at 1.39 Å, 1 Li at 1.95 Å, 2 Mn at 2.10–2.15 Å
O ×1 at 0.4035 0.0844 0.0799; neighbours 1 B at 1.38 Å, 1 Li at 1.99 Å, 2 Mn at 2.07–2.22 Å
O ×1 at 0.4064 0.3196 0.1310; neighbours 1 B at 1.36 Å, 2 Li at 1.90–2.04 Å, 1 Mn at 2.05 Å
O ×1 at 0.0598 0.1652 0.8954; neighbours 1 B at 1.36 Å, 2 Li at 1.84–2.00 Å, 1 Mn at 2.05 Å
O ×1 at 0.0854 0.4285 0.8992; neighbours 1 B at 1.38 Å, 1 Li at 2.04 Å, 2 Mn at 2.11–2.21 Å
O ×1 at 0.3398 0.0196 0.4023; neighbours 1 B at 1.39 Å, 1 Li at 1.95 Å, 2 Mn at 2.09–2.20 Å
O ×1 at 0.4130 0.7923 0.3390; neighbours 1 B at 1.39 Å, 1 Li at 1.93 Å, 2 Mn at 2.11–2.22 Å
O ×1 at 0.2357 0.8585 0.8393; neighbours 1 B at 1.38 Å, 1 Li at 1.91 Å, 2 Mn at 2.09–2.30 Å
O ×1 at 0.4993 0.3908 0.3583; neighbours 1 B at 1.34 Å, 1 Li at 1.85 Å, 1 Mn at 2.00 Å
O ×1 at 0.5229 0.5983 0.6348; neighbours 1 B at 1.37 Å, 2 Li at 1.98 Å, 1 Mn at 2.16 Å
O ×1 at 0.7680 0.1537 0.1560; neighbours 1 B at 1.39 Å, 1 Li at 1.90 Å, 2 Mn at 2.10–2.20 Å
O ×1 at 0.5872 0.2187 0.6512; neighbours 1 B at 1.41 Å, 2 Mn at 1.92–2.19 Å
O ×1 at 0.6759 0.9943 0.5835; neighbours 1 B at 1.38 Å, 1 Li at 2.02 Å, 2 Mn at 2.05–2.20 Å
O ×1 at 0.9051 0.5881 0.0810; neighbours 1 B at 1.39 Å, 1 Li at 1.97 Å, 2 Mn at 2.07–2.18 Å
O ×1 at 0.9002 0.8114 0.1492; neighbours 1 B at 1.37 Å, 2 Li at 1.93–2.01 Å, 1 Mn at 2.05 Å
O ×1 at 0.5652 0.6667 0.8875; neighbours 1 B at 1.37 Å, 2 Li at 1.87–2.13 Å, 1 Mn at 2.07 Å
O ×1 at 0.6100 0.9204 0.9084; neighbours 1 B at 1.39 Å, 1 Li at 1.95 Å, 2 Mn at 2.08–2.20 Å
O ×1 at 0.8389 0.4916 0.4288; neighbours 1 B at 1.42 Å, 2 Mn at 1.95–2.13 Å, 1 Li at 2.10 Å
O ×1 at 0.9251 0.2917 0.3339; neighbours 1 B at 1.38 Å, 1 Li at 1.89 Å, 2 Mn at 2.10–2.25 Å
O ×1 at 0.7450 0.3508 0.8116; neighbours 1 B at 1.42 Å, 2 Mn at 1.97–2.16 Å, 1 Li at 2.00 Å
O ×1 at 0.9729 0.8674 0.3936; neighbours 1 B at 1.37 Å, 2 Li at 1.86–2.04 Å, 1 Mn at 2.05 Å
O ×1 at 0.0060 0.1148 0.6469; neighbours 1 B at 1.34 Å, 1 Li at 1.92 Å, 1 Mn at 2.00 Å
Volume 470.0 Å³ per formula unit, formation energy -2.458 eV/atom

LiMn2B2O6
Space group P-1 (No. 2), 22 atoms in the conventional cell
Cell: a = 5.210 Å, b = 6.059 Å, c = 7.521 Å, α = 80.33 °, β = 87.61 °, γ = 89.00 °
Li ×2 at 0.9025 0.6446 0.6951; neighbours 4 O at 1.88–1.99 Å
Mn ×2 at 0.5928 0.5664 0.1749; neighbours 5 O at 1.89–2.01 Å
Mn ×2 at 0.9012 0.9294 0.3168; neighbours 5 O at 2.02–2.21 Å
B ×2 at 0.4096 0.7438 0.4868; neighbours 3 O at 1.37–1.41 Å
B ×2 at 0.9253 0.2837 0.9898; neighbours 3 O at 1.33–1.40 Å
O ×2 at 0.3277 0.6425 0.9872; neighbours 1 B at 1.40 Å, 2 Mn at 1.93–2.01 Å
O ×2 at 0.9449 0.8320 0.8760; neighbours 1 B at 1.33 Å, 1 Li at 1.93 Å, 1 Mn at 2.02 Å
O ×2 at 0.0413 0.3582 0.8201; neighbours 1 B at 1.40 Å, 1 Li at 1.97 Å, 2 Mn at 1.97–2.18 Å
O ×2 at 0.1584 0.8038 0.5175; neighbours 1 B at 1.37 Å, 1 Li at 1.99 Å, 2 Mn at 2.10–2.21 Å
O ×2 at 0.5608 0.6499 0.6241; neighbours 1 B at 1.37 Å, 1 Li at 1.88 Å, 1 Mn at 1.98 Å
O ×2 at 0.5239 0.7962 0.3121; neighbours 1 B at 1.41 Å, 2 Mn at 1.89–2.14 Å
Volume 116.9 Å³ per formula unit, formation energy -2.371 eV/atom

LiMn2B2O6
Space group P1 (No. 1), 55 atoms in the conventional cell
Cell: a = 5.720 Å, b = 9.029 Å, c = 11.995 Å, α = 75.78 °, β = 89.10 °, γ = 75.52 °
Li ×1 at 0.9594 0.6702 0.2864; neighbours 4 O at 1.81–2.02 Å
Li ×1 at 0.8319 0.9476 0.4999; neighbours 4 O at 1.92–2.04 Å
Li ×1 at 0.2505 0.7416 0.9028; neighbours 4 O at 1.90–2.06 Å
Li ×1 at 0.4480 0.1516 0.1010; neighbours 4 O at 1.86–1.95 Å
Li ×1 at 0.0425 0.3317 0.7073; neighbours 4 O at 1.87–1.96 Å
Mn ×1 at 0.8125 0.5745 0.0716; neighbours 5 O at 2.03–2.18 Å
Mn ×1 at 0.7517 0.6164 0.4959; neighbours 5 O at 1.90–2.10 Å
Mn ×1 at 0.9775 0.0107 0.7171; neighbours 5 O at 1.89–2.00 Å
Mn ×1 at 0.4460 0.7513 0.6837; neighbours 5 O at 2.06–2.21 Å
Mn ×1 at 0.6489 0.1609 0.8901; neighbours 5 O at 2.06–2.23 Å
Mn ×1 at 0.3704 0.8255 0.1257; neighbours 5 O at 1.91–2.02 Å
Mn ×1 at 0.5499 0.2735 0.3011; neighbours 5 O at 1.91–2.12 Å
Mn ×1 at 0.0306 0.0109 0.2835; neighbours 5 O at 2.04–2.22 Å
Mn ×1 at 0.2597 0.3638 0.5020; neighbours 5 O at 2.01–2.26 Å
Mn ×1 at 0.1587 0.4176 0.9046; neighbours 5 O at 1.88–2.03 Å
B ×1 at 0.9611 0.6797 0.7057; neighbours 3 O at 1.36–1.39 Å
B ×1 at 0.8394 0.9092 0.1018; neighbours 3 O at 1.33–1.42 Å
B ×1 at 0.5617 0.9187 0.3104; neighbours 3 O at 1.36–1.41 Å
B ×1 at 0.7790 0.2806 0.5199; neighbours 3 O at 1.35–1.39 Å
B ×1 at 0.6331 0.4953 0.8880; neighbours 3 O at 1.34–1.40 Å
B ×1 at 0.3409 0.4982 0.0995; neighbours 3 O at 1.37–1.39 Å
B ×1 at 0.2207 0.7063 0.4768; neighbours 3 O at 1.33–1.41 Å
B ×1 at 0.4463 0.0881 0.7018; neighbours 3 O at 1.34–1.40 Å
B ×1 at 0.1685 0.0785 0.9177; neighbours 3 O at 1.35–1.40 Å
B ×1 at 0.0297 0.3440 0.2825; neighbours 3 O at 1.33–1.40 Å
O ×1 at 0.9749 0.4982 0.2323; neighbours 1 B at 1.33 Å, 1 Li at 1.81 Å, 1 Mn at 2.03 Å
O ×1 at 0.7922 0.7476 0.6133; neighbours 1 B at 1.39 Å, 1 Li at 2.04 Å, 2 Mn at 2.10–2.14 Å
O ×1 at 0.0017 0.1462 0.8233; neighbours 1 B at 1.40 Å, 1 Li at 1.96 Å, 2 Mn at 2.00–2.14 Å
O ×1 at 0.6597 0.0229 0.3460; neighbours 1 B at 1.36 Å, 1 Li at 1.99 Å, 2 Mn at 2.12–2.22 Å
O ×1 at 0.8777 0.3848 0.5599; neighbours 1 B at 1.39 Å, 1 Li at 1.91 Å, 2 Mn at 1.99–2.26 Å
O ×1 at 0.7001 0.8082 0.0886; neighbours 1 B at 1.39 Å, 2 Mn at 1.91–2.11 Å
O ×1 at 0.8847 0.2481 0.2656; neighbours 1 B at 1.39 Å, 2 Mn at 1.92–2.05 Å
O ×1 at 0.8455 0.4195 0.9565; neighbours 1 B at 1.40 Å, 2 Mn at 1.88–2.17 Å
O ×1 at 0.6444 0.7583 0.3503; neighbours 1 B at 1.37 Å, 1 Mn at 1.90 Å, 1 Li at 2.00 Å
O ×1 at 0.8520 0.1219 0.5611; neighbours 1 B at 1.35 Å, 1 Li at 1.92 Å, 1 Mn at 1.95 Å
O ×1 at 0.5639 0.6536 0.8535; neighbours 1 B at 1.34 Å, 1 Li at 1.92 Å, 1 Mn at 2.06 Å
O ×1 at 0.7704 0.0654 0.0593; neighbours 1 B at 1.33 Å, 1 Li at 1.92 Å, 1 Mn at 2.06 Å
O ×1 at 0.3878 0.9753 0.2183; neighbours 1 B at 1.41 Å, 1 Li at 1.95 Å, 2 Mn at 1.97–2.15 Å
O ×1 at 0.6031 0.3484 0.4320; neighbours 1 B at 1.38 Å, 2 Mn at 1.91–2.11 Å
O ×1 at 0.4518 0.5988 0.1339; neighbours 1 B at 1.37 Å, 2 Mn at 1.96–2.16 Å
O ×1 at 0.4905 0.3998 0.8687; neighbours 1 B at 1.39 Å, 2 Mn at 1.92–2.07 Å
O ×1 at 0.4322 0.6307 0.5470; neighbours 1 B at 1.41 Å, 2 Mn at 1.90–2.19 Å
O ×1 at 0.6622 0.0194 0.7688; neighbours 1 B at 1.40 Å, 2 Mn at 1.89–2.15 Å
O ×1 at 0.2269 0.9205 0.9632; neighbours 1 B at 1.35 Å, 1 Li at 1.90 Å, 1 Mn at 2.02 Å
O ×1 at 0.4164 0.3385 0.1460; neighbours 1 B at 1.37 Å, 1 Li at 1.86 Å, 1 Mn at 1.92 Å
O ×1 at 0.1437 0.8630 0.4421; neighbours 1 B at 1.33 Å, 1 Li at 1.95 Å, 1 Mn at 2.04 Å
O ×1 at 0.3658 0.2458 0.6658; neighbours 1 B at 1.34 Å, 1 Li at 1.93 Å, 1 Mn at 2.01 Å
O ×1 at 0.1735 0.5582 0.0069; neighbours 1 B at 1.39 Å, 1 Li at 1.96 Å, 2 Mn at 1.99–2.18 Å
O ×1 at 0.0763 0.7747 0.7466; neighbours 1 B at 1.38 Å, 2 Mn at 2.00–2.21 Å, 1 Li at 2.06 Å
O ×1 at 0.2782 0.1788 0.9550; neighbours 1 B at 1.38 Å, 1 Li at 1.95 Å, 2 Mn at 2.03–2.23 Å
O ×1 at 0.0865 0.6051 0.4525; neighbours 1 B at 1.41 Å, 2 Mn at 1.96–2.09 Å, 1 Li at 2.02 Å
O ×1 at 0.3108 0.9869 0.6851; neighbours 1 B at 1.39 Å, 2 Mn at 1.91–2.08 Å
O ×1 at 0.0466 0.8402 0.1779; neighbours 1 B at 1.42 Å, 1 Li at 1.92 Å, 2 Mn at 1.93–2.21 Å
O ×1 at 0.2351 0.2723 0.3565; neighbours 1 B at 1.40 Å, 2 Mn at 1.91–2.13 Å
O ×1 at 0.0230 0.5201 0.7491; neighbours 1 B at 1.36 Å, 1 Li at 1.87 Å, 1 Mn at 1.94 Å
Volume 116.1 Å³ per formula unit, formation energy -2.380 eV/atom

LiMnBO3
Space group Cc (No. 9), 48 atoms in the conventional cell
Cell: a = 5.180 Å, b = 8.940 Å, c = 10.277 Å, β = 91.79 °
Li ×4 at 0.3355 0.9860 0.3326; neighbours 4 O at 1.86–2.01 Å
Li ×4 at 0.6567 0.9945 0.5825; neighbours 4 O at 1.90–2.03 Å
Mn ×4 at 0.8357 0.8409 0.8663; neighbours 5 O at 2.06–2.23 Å
Mn ×4 at 0.6641 0.6661 0.1167; neighbours 5 O at 2.06–2.24 Å
B ×4 at 0.3295 0.6724 0.8741; neighbours 3 O at 1.37–1.39 Å
B ×4 at 0.6658 0.6693 0.6241; neighbours 3 O at 1.37–1.39 Å
O ×4 at 0.4107 0.6572 0.5816; neighbours 1 B at 1.38 Å, 1 Li at 1.96 Å, 2 Mn at 2.07–2.23 Å
O ×4 at 0.5923 0.6609 0.9041; neighbours 1 B at 1.39 Å, 1 Li at 1.98 Å, 2 Mn at 2.09–2.21 Å
O ×4 at 0.2272 0.8077 0.8323; neighbours 1 B at 1.38 Å, 1 Li at 1.93 Å, 2 Mn at 2.09–2.24 Å
O ×4 at 0.7698 0.8089 0.6547; neighbours 1 B at 1.39 Å, 1 Li at 1.90 Å, 2 Mn at 2.10–2.21 Å
O ×4 at 0.3177 0.9553 0.1393; neighbours 1 B at 1.37 Å, 2 Li at 1.92–2.01 Å, 1 Mn at 2.06 Å
O ×4 at 0.6746 0.9502 0.3897; neighbours 1 B at 1.37 Å, 2 Li at 1.86–2.03 Å, 1 Mn at 2.06 Å
Volume 59.5 Å³ per formula unit, formation energy -2.487 eV/atom

LiMn3B3O9
Space group P-1 (No. 2), 32 atoms in the conventional cell
Cell: a = 5.282 Å, b = 5.766 Å, c = 12.543 Å, α = 94.35 °, β = 90.17 °, γ = 115.39 °
Li ×2 at 0.8065 0.9315 0.2642; neighbours 4 O at 1.89–2.04 Å
Mn ×2 at 0.2382 0.8406 0.1218; neighbours 5 O at 1.85–2.13 Å
Mn ×2 at 0.4215 0.4265 0.1912; neighbours 5 O at 2.01–2.25 Å
Mn ×2 at 0.0931 0.7822 0.5269; neighbours 5 O at 1.90–2.14 Å
B ×2 at 0.7151 0.8057 0.0332; neighbours 3 O at 1.35–1.39 Å
B ×2 at 0.9620 0.5557 0.3029; neighbours 3 O at 1.33–1.43 Å
B ×2 at 0.6324 0.9192 0.6444; neighbours 3 O at 1.36–1.40 Å
O ×2 at 0.9258 0.7326 0.0301; neighbours 1 B at 1.35 Å, 1 Mn at 1.85 Å
O ×2 at 0.5925 0.8190 0.1290; neighbours 1 B at 1.38 Å, 2 Mn at 1.93–2.25 Å, 1 Li at 1.94 Å
O ×2 at 0.4023 0.1667 0.0612; neighbours 1 B at 1.39 Å, 2 Mn at 1.92–2.10 Å
O ×2 at 0.1123 0.5551 0.2130; neighbours 1 B at 1.38 Å, 2 Mn at 1.95–2.07 Å
O ×2 at 0.7342 0.5988 0.3030; neighbours 1 B at 1.33 Å, 1 Li at 1.89 Å, 1 Mn at 2.01 Å
O ×2 at 0.0739 0.5292 0.4031; neighbours 1 B at 1.43 Å, 2 Mn at 1.91–2.02 Å
O ×2 at 0.7813 0.9234 0.5521; neighbours 1 B at 1.40 Å, 2 Mn at 1.90–2.14 Å
O ×2 at 0.2319 0.0732 0.2609; neighbours 1 B at 1.37 Å, 1 Li at 2.04 Å, 2 Mn at 2.11–2.13 Å
O ×2 at 0.3764 0.9233 0.6401; neighbours 1 B at 1.36 Å, 1 Li at 1.90 Å, 1 Mn at 1.92 Å
Volume 171.9 Å³ per formula unit, formation energy -2.329 eV/atom

---

Polymorphs of LiMn2B8O14 (±7 meV/atom)

A) Pm, 189.9 Å³ per formula unit, relative energy 33 meV/atom
   Li: 4 O at 1.84–1.98 Å
   Mn: 7 to 8 O at 2.13–2.64 Å
   B: 4 O at 1.42–1.62 Å
   O: 2 to 3 B at 1.42–1.62 Å, 0 to 1 Li at 1.84–1.98 Å, 0 to 2 Mn at 2.13–2.64 Å

B) Pm, 206.9 Å³ per formula unit, relative energy 0 meV/atom
   Li: 5 O at 1.90–2.14 Å
   Mn: 7 to 8 O at 2.10–2.68 Å
   B: 3 to 4 O at 1.35–1.60 Å
   O: 2 to 3 B at 1.35–1.60 Å, 0 to 1 Li at 1.90–2.14 Å, 0 to 3 Mn at 2.10–2.68 Å

C) Amm2, 190.2 Å³ per formula unit, relative energy 47 meV/atom
   Li: 5 O at 2.02–2.27 Å
   Mn: 7 O at 2.11–2.69 Å
   B: 4 O at 1.41–1.60 Å
   O: 2 to 3 B at 1.41–1.60 Å, 0 to 3 Mn at 2.11–2.69 Å, 0 to 1 Li at 2.02–2.27 Å